M2InC, M = Ti, Zr and Hf, space group P6_3/mmc (No. 194) (computed, from a machine-learned potential, ±0.05 eV per atom)

compound,a (Å),c (Å),volume per formula unit (Å³),formation energy (eV per formula unit)
Ti2InC,3.120,14.038,59.2,-3.00
Zr2InC,3.339,14.896,71.9,-3.38
Hf2InC,3.299,14.748,69.5,-3.40

* * *

Hf2GRh, G = Mn, Tc and Re, space group Fm-3m (No. 225) (±1.2 kcal/mol per atom)

| compound | a (Å) | formation energy from the elements (kcal/mol) |
| --- | --- | --- |
| Hf2MnRh | 6.386 | -50 |
| Hf2TcRh | 6.467 | -75 |
| Hf2ReRh | 6.483 | -63 |

* * *

J2PbC, J = Ti, Zr and Hf, space group P6_3/mmc (No. 194) (±0.05 eV per atom)

| compound | a (Å) | c (Å) | formation energy (eV per formula unit) |
| --- | --- | --- | --- |
| Ti2PbC | 3.201 | 13.719 | -2.70 |
| Zr2PbC | 3.384 | 14.584 | -3.37 |
| Hf2PbC | 3.354 | 14.412 | -3.20 |